Crystal structure (computed, ±3 kJ/mol per atom)

Cd4Te3Se
Space group Pmm2 (No. 25), 8 atoms in the conventional cell
Cell: a = 4.504 Å, b = 9.018 Å, c = 6.345 Å
Cd ×1 at 0.0000 0.0000 0.9753; neighbours 2 Se at 2.66 Å, 2 Te at 2.79 Å
Cd ×2 at 0.5000 0.7620 0.5089; neighbours 1 Se at 2.64 Å, 3 Te at 2.79–2.81 Å
Cd ×1 at 0.0000 0.5000 0.0080; neighbours 4 Te at 2.78 Å
Te ×2 at 0.0000 0.7576 0.2496; neighbours 4 Cd at 2.78 Å
Te ×1 at 0.5000 0.5000 0.7480; neighbours 4 Cd at 2.79–2.81 Å
Se ×1 at 0.5000 0.0000 0.7516; neighbours 4 Cd at 2.64–2.66 Å
Volume 257.7 Å³ per formula unit, formation energy -447 kJ/mol